## Mixtures of solids and their lowest-energy products at 0 K (calculated, from a machine-learned potential)

5 K2Te + 2 PuTe2 = 2 K5Te3 + Pu2Te3
Formation energies (kJ/mol): K2Te -343.2; PuTe2 -371.1; K5Te3 -885.0; Pu2Te3 -698.2.
ΔE = 2×(-885.0) + 1×(-698.2) − 5×(-343.2) − 2×(-371.1) ≈ -10 ± 60 kJ/mol

22 In2Te3 + 33 Ru = 10 RuIn3 + 2 In7Te10 + 23 RuTe2
Formation energies (kJ/mol): In2Te3 -189.76; Ru 0.00; RuIn3 -92.46; In7Te10 -663.79; RuTe2 -126.34.
ΔE = 10×(-92.46) + 2×(-663.79) + 23×(-126.34) − 22×(-189.76) − 33×(0.00) ≈ -983 ± 150 kJ/mol

Dy2Te3 + BeTe: no products of lower energy found

4 K2Te + 2 CuTe ⟶ K5Te3 + KTe + 2 KCuTe   -21 ± 11 kcal/mol
Yb2O3 + Y2O3: no products of lower energy found
3 AgCl + Cr ⟶ 3 Ag + CrCl3   -41 ± 3 kcal/mol
2 CuTe + MgTe ⟶ Cu2Te + MgTe2   -1 ± 4 kcal/mol

## Crystal structures of K7NaTe4O32 (±7 kcal/mol)

A) P1, 677.6 Å³ per formula unit, energy above the lowest 0.0 kcal/mol; a = 6.712 Å, b = 8.966 Å, c = 11.719 Å, α = 99.9 °, β = 101.8 °, γ = 92.8 °
   K: 7 to 13 O at 2.53–3.53 Å
   Na: 5 O at 2.27–2.60 Å
   Te: 6 O at 1.80–2.06 Å
   O: 0 to 2 Te at 1.80–2.06 Å, 1 to 4 K at 2.53–3.53 Å, 0 to 1 Na at 2.27–2.60 Å, 0 to 2 O at 1.20–1.47 Å
B) P1, 795.2 Å³ per formula unit, energy above the lowest 81.8 kcal/mol; a = 6.339 Å, b = 10.951 Å, c = 12.842 Å, α = 67.1 °, β = 76.1 °, γ = 87.9 °
   K: 6 to 8 O at 2.57–3.52 Å
   Na: 5 O at 2.29–2.79 Å
   Te: 6 O at 1.82–1.99 Å
   O: 0 to 2 Te at 1.82–1.99 Å, 0 to 4 K at 2.57–3.52 Å, 0 to 1 Na at 2.29–2.79 Å, 0 to 1 O at 1.20 Å

## Reactions of solids, 0 K

2 K2Te + ZrBr4 -> 4 KBr + ZrTe2
Formation energies (kJ/mol): K2Te -343; ZrBr4 -697; KBr -387; ZrTe2 -297.
ΔE = 4×(-387) + 1×(-297) − 2×(-343) − 1×(-697) = -462 ± 30 kJ/mol

3 Rb2Se + Nd2Te3 -> 3 Rb2Te + Nd2Se3
Formation energies (kJ/mol): Rb2Se -361.6; Nd2Te3 -831.3; Rb2Te -339.5; Nd2Se3 -1063.9.
ΔE = 3×(-339.5) + 1×(-1063.9) − 3×(-361.6) − 1×(-831.3) ≈ -166 ± 40 kJ/mol

3 MgO + Ca3N2 -> Mg3N2 + 3 CaO
Formation energies (kJ/mol): MgO -603.70; Ca3N2 -406.76; Mg3N2 -437.53; CaO -635.27.
ΔE = 1×(-437.53) + 3×(-635.27) − 3×(-603.70) − 1×(-406.76) ≈ -125 ± 40 kJ/mol

3 ZnS + 2 LuBr3 -> 3 ZnBr2 + Lu2S3
Formation energies (kJ/mol): ZnS -201.9; LuBr3 -768.2; ZnBr2 -320.4; Lu2S3 -1127.9.
ΔE = 3×(-320.4) + 1×(-1127.9) − 3×(-201.9) − 2×(-768.2) ≈ 53 ± 30 kJ/mol

## Relaxed crystal structure (±3 kJ/mol per atom)

### K2TeOF4
Space group Cmcm (No. 63), 32 atoms in the conventional cell
Cell: a = 6.233 Å, b = 13.413 Å, c = 6.559 Å
K ×4 at 0.0000 0.5620 0.7500; neighbours 8 F at 2.56–3.17 Å, 1 O at 2.68 Å
K ×4 at 0.5000 0.7464 0.7500; neighbours 8 F at 2.89–3.00 Å, 4 O at 3.12–3.28 Å
Te ×4 at 0.0000 0.8947 0.7500; neighbours 1 O at 1.78 Å, 4 F at 2.06 Å
O ×4 at 0.5000 0.7383 0.2500; neighbours 1 Te at 1.78 Å, 5 K at 2.68–3.28 Å
F ×16 at 0.7384 0.6105 0.0338; neighbours 1 Te at 2.06 Å, 4 K at 2.56–3.17 Å
Volume 137.1 Å³ per formula unit, formation energy -1867 kJ/mol

## Mixtures of solids and their lowest-energy products at 0 K

K2Te + SrTe: no products of lower energy found
PmI3 + AcI3: no products of lower energy found
2 TlBr3 + W → 2 TlBr + WBr4   -42 ± 4 kcal/mol
CaBr2 + TiBr4: no products of lower energy found
CsI + 2 HI → H2 + CsI3   -4 ± 7 kcal/mol
PdSe2 + 2 K2Se → 2 KSe + K2PdSe2   -23 ± 6 kcal/mol
HgF2 + PdF2: no products of lower energy found
2 PrF3 + 3 Ca → 2 Pr + 3 CaF2   -71 ± 5 kcal/mol
3 PbBr2 + 2 Gd → 3 Pb + 2 GdBr3   -198 ± 5 kcal/mol
Er2S3 + MnS: no products of lower energy found

## Reactions of solids, 0 K

K2Te + 2 RbCl ⟶ 2 KCl + Rb2Te   0 ± 5 kcal/mol
Na2Se + BaF2 ⟶ 2 NaF + BaSe   -8 ± 4 kcal/mol
4 YBr3 + 3 ZrTe2 ⟶ 2 Y2Te3 + 3 ZrBr4   123 ± 17 kcal/mol
3 BeTe + Sc2S3 ⟶ 3 BeS + Sc2Te3   -17 ± 8 kcal/mol
Sr3N2 + 3 ZnTe ⟶ 3 SrTe + Zn3N2   -133 ± 9 kcal/mol
2 LiCl + BaF2 ⟶ 2 LiF + BaCl2   -17 ± 1.2 kcal/mol

## K tellurides (±3 kJ/mol per atom of the compound)

| compound | Te per K | formation energy per K (kJ/mol) | formation energy per Te (kJ/mol) |
| --- | --- | --- | --- |
| K2Te | 0.50 | -172 | -343 |
| K5Te3 | 0.60 | -177 | -295 |
| KTe | 1.00 | -190 | -190 |
| K2Te3 | 1.50 | -199 | -133 |

5 K2Te + Te -> 2 K5Te3: -54 ± 60 kJ/mol, or -54 per Te
K5Te3 + 2 Te → 5 KTe: -66 ± 40 kJ/mol, or -33 per Te

## Reactions of solids, 0 K

K2Te + 2 CsI -> 2 KI + Cs2Te   0.29 ± 0.2 eV
GaBr3 + NdI3 -> GaI3 + NdBr3   −1.03 ± 0.06 eV

3 K2Te + 2 Ag3N -> 2 K3N + 3 Ag2Te
Formation energies (eV): K2Te -3.557; Ag3N 3.303; K3N 1.928; Ag2Te -0.341.
ΔE = 2×(1.928) + 3×(-0.341) − 3×(-3.557) − 2×(3.303) ≈ 6.90 ± 0.6 eV

Sc2O3 + 2 GdCl3 -> 2 ScCl3 + Gd2O3
Formation energies (eV): Sc2O3 -19.93; GdCl3 -10.53; ScCl3 -9.86; Gd2O3 -19.06.
ΔE = 2×(-9.86) + 1×(-19.06) − 1×(-19.93) − 2×(-10.53) = 2.21 ± 0.2 eV

3 SrS + Sc2Te3 -> 3 SrTe + Sc2S3
Formation energies (eV): SrS -4.971; Sc2Te3 -7.156; SrTe -4.043; Sc2S3 -11.074.
ΔE = 3×(-4.043) + 1×(-11.074) − 3×(-4.971) − 1×(-7.156) ≈ -1.13 ± 0.3 eV

Rb2S + BaSe -> Rb2Se + BaS
Formation energies (eV): Rb2S -3.64; BaSe -4.79; Rb2Se -3.75; BaS -4.91.
ΔE = 1×(-3.75) + 1×(-4.91) − 1×(-3.64) − 1×(-4.79) = -0.23 ± 0.15 eV

Zn3N2 + Y2Te3 -> 3 ZnTe + 2 YN
Formation energies (eV): Zn3N2 -0.239; Y2Te3 -8.413; ZnTe -1.214; YN -3.855.
ΔE = 3×(-1.214) + 2×(-3.855) − 1×(-0.239) − 1×(-8.413) ≈ -2.70 ± 0.3 eV

2 KF + BaO -> K2O + BaF2
Formation energies (eV): KF -5.89; BaO -5.73; K2O -3.63; BaF2 -12.58.
ΔE = 1×(-3.63) + 1×(-12.58) − 2×(-5.89) − 1×(-5.73) = 1.30 ± 0.1 eV